## Crystal structure (computed, from a machine-learned potential, ±0.03 eV/atom)

### Ca2FeSbO6
Space group P2_1/m (No. 11), 20 atoms in the conventional cell
Cell: a = 5.418 Å, b = 7.661 Å, c = 5.566 Å, β = 90.01 °
Ca ×2 at 0.4838 0.2500 0.5625
Ca ×2 at 0.0048 0.2500 0.0423
Fe ×2 at 0.5000 0.5000 0.0000
Sb ×2 at 0.0000 0.5000 0.5000
O ×4 at 0.7095 0.5465 0.6974
O ×4 at 0.8056 0.9524 0.2112
O ×2 at 0.0988 0.7500 0.5307
O ×2 at 0.5790 0.2500 0.9765
Volume 115.5 Å³ per formula unit, formation energy -2.465 eV/atom


## Crystal structures (±0.7 kcal/mol per atom)

Ca2YFe4SbO12
Space group P-1 (No. 2), 80 atoms in the conventional cell
Cell: a = 10.771 Å, b = 10.786 Å, c = 10.787 Å, α = 109.55 °, β = 109.38 °, γ = 109.31 °
Ca ×2 at 0.7501 0.1213 0.3770; neighbours 8 O at 2.36–2.54 Å
Ca ×2 at 0.3803 0.6268 0.7600; neighbours 8 O at 2.37–2.61 Å
Ca ×2 at 0.1251 0.7582 0.8784; neighbours 8 O at 2.35–2.58 Å
Ca ×2 at 0.7500 0.6301 0.8790; neighbours 8 O at 2.36–2.55 Å
Y ×2 at 0.3708 0.2460 0.6305; neighbours 8 O at 2.32–2.58 Å
Y ×2 at 0.8764 0.1172 0.7464; neighbours 8 O at 2.31–2.55 Å
Fe ×2 at 0.1236 0.2450 0.3681; neighbours 4 O at 1.81–1.90 Å
Fe ×2 at 0.3738 0.1243 0.2517; neighbours 4 O at 1.83–1.89 Å
Fe ×2 at 0.7502 0.8698 0.1270; neighbours 4 O at 1.83–1.91 Å
Fe ×2 at 0.1266 0.3710 0.7445; neighbours 4 O at 1.83–1.91 Å
Fe ×2 at 0.7500 0.3697 0.6264; neighbours 4 O at 1.83–1.90 Å
Fe ×1 at 0.0000 0.0000 0.0000; neighbours 6 O at 1.99–2.05 Å
Fe ×1 at 0.5000 0.0000 0.5000; neighbours 6 O at 2.00–2.04 Å
Fe ×2 at 0.3764 0.7510 0.1280; neighbours 4 O at 1.83–1.91 Å
Fe ×1 at 0.5000 0.5000 0.0000; neighbours 6 O at 1.99–2.05 Å
Fe ×1 at 0.0000 0.0000 0.5000; neighbours 6 O at 1.99–2.04 Å
Sb ×1 at 0.5000 0.0000 0.0000; neighbours 6 O at 1.97 Å
Sb ×1 at 0.0000 0.5000 0.5000; neighbours 6 O at 1.97 Å
Sb ×1 at 0.0000 0.5000 0.0000; neighbours 6 O at 1.96–1.98 Å
Sb ×1 at 0.5000 0.5000 0.5000; neighbours 6 O at 1.96–1.98 Å
O ×2 at 0.6976 0.0203 0.1170; neighbours 1 Fe at 1.91 Å, 1 Sb at 1.97 Å, 2 Ca at 2.42–2.49 Å
O ×2 at 0.3255 0.3994 0.5225; neighbours 1 Fe at 1.90 Å, 1 Sb at 1.97 Å, 1 Y at 2.40 Å, 1 Ca at 2.60 Å
O ×2 at 0.5779 0.6736 0.6972; neighbours 1 Fe at 1.89 Å, 1 Sb at 1.96 Å, 2 Ca at 2.39–2.51 Å
O ×2 at 0.9782 0.3009 0.3841; neighbours 1 Fe at 1.89 Å, 1 Sb at 1.98 Å, 2 Ca at 2.43–2.53 Å
O ×2 at 0.5229 0.1184 0.1992; neighbours 1 Fe at 1.88 Å, 1 Sb at 1.98 Å, 2 Ca at 2.41–2.54 Å
O ×2 at 0.8016 0.3838 0.4797; neighbours 1 Fe at 1.88 Å, 1 Sb at 1.98 Å, 2 Ca at 2.45–2.61 Å
O ×2 at 0.1177 0.5233 0.6988; neighbours 1 Fe at 1.89 Å, 1 Sb at 1.97 Å, 2 Ca at 2.42–2.58 Å
O ×2 at 0.9757 0.1757 0.6007; neighbours 2 Fe at 1.83–1.99 Å, 1 Y at 2.31 Å, 1 Ca at 2.51 Å
O ×2 at 0.5953 0.6778 0.9780; neighbours 2 Fe at 1.83–1.99 Å, 2 Ca at 2.36–2.42 Å
O ×2 at 0.3205 0.4112 0.7906; neighbours 2 Fe at 1.84–2.05 Å, 1 Ca at 2.37 Å, 1 Y at 2.38 Å
O ×2 at 0.3801 0.8025 0.9780; neighbours 1 Fe at 1.89 Å, 1 Sb at 1.98 Å, 2 Ca at 2.40–2.48 Å
O ×2 at 0.3756 0.0838 0.4062; neighbours 2 Fe at 1.85–2.04 Å, 2 Y at 2.35–2.50 Å
O ×2 at 0.9164 0.7986 0.8231; neighbours 2 Fe at 1.81–1.99 Å, 2 Ca at 2.35–2.49 Å
O ×2 at 0.5930 0.4159 0.6166; neighbours 1 Fe at 1.90 Å, 1 Sb at 1.98 Å, 1 Ca at 2.46 Å, 1 Y at 2.58 Å
O ×2 at 0.7066 0.1780 0.5887; neighbours 2 Fe at 1.83–2.02 Å, 1 Ca at 2.40 Å, 1 Y at 2.48 Å
O ×2 at 0.9029 0.5222 0.8255; neighbours 1 Fe at 1.88 Å, 1 Sb at 1.96 Å, 2 Ca at 2.42–2.57 Å
O ×2 at 0.1256 0.0974 0.4193; neighbours 2 Fe at 1.86–2.04 Å, 2 Y at 2.35–2.39 Å
O ×2 at 0.1794 0.9763 0.1019; neighbours 2 Fe at 1.83–2.03 Å, 1 Y at 2.33 Å, 1 Ca at 2.46 Å
O ×2 at 0.0764 0.3789 0.8997; neighbours 1 Fe at 1.91 Å, 1 Sb at 1.98 Å, 1 Y at 2.42 Å, 1 Ca at 2.55 Å
O ×2 at 0.7941 0.9141 0.3238; neighbours 2 Fe at 1.86–2.01 Å, 1 Y at 2.34 Å, 1 Ca at 2.36 Å
O ×2 at 0.4200 0.5999 0.1246; neighbours 2 Fe at 1.83–2.03 Å, 1 Y at 2.34 Å, 1 Ca at 2.53 Å
O ×2 at 0.1736 0.7010 0.0822; neighbours 1 Fe at 1.91 Å, 1 Sb at 1.98 Å, 1 Ca at 2.42 Å, 1 Y at 2.55 Å
O ×2 at 0.4759 0.0989 0.6767; neighbours 2 Fe at 1.84–2.00 Å, 1 Y at 2.32 Å, 1 Ca at 2.49 Å
O ×2 at 0.9108 0.8820 0.0924; neighbours 2 Fe at 1.86–2.05 Å, 1 Y at 2.37 Å, 1 Ca at 2.40 Å
Volume 241.7 Å³ per formula unit, formation energy -1106 kcal/mol

Ca3ScFeSi3O12
Space group Ia-3 (No. 206), 160 atoms in the conventional cell
Cell: a = 12.110 Å
Ca ×24 at 0.5000 0.7500 0.6250; neighbours 8 O at 2.36–2.51 Å
Sc ×8 at 0.7500 0.7500 0.7500; neighbours 6 O at 2.07 Å
Fe ×8 at 0.5000 0.5000 0.5000; neighbours 6 O at 2.03 Å
Si ×24 at 0.0000 0.2500 0.8767; neighbours 4 O at 1.64 Å
O ×48 at 0.5917 0.1990 0.2088; neighbours 1 Si at 1.64 Å, 1 Sc at 2.07 Å, 2 Ca at 2.38–2.49 Å
O ×48 at 0.3443 0.9617 0.9515; neighbours 1 Si at 1.65 Å, 1 Fe at 2.03 Å, 2 Ca at 2.36–2.51 Å
Volume 222.0 Å³ per formula unit, formation energy -1524 kcal/mol

Ca8ScFe7Si20O60
Space group P1 (No. 1), 96 atoms in the conventional cell
Cell: a = 6.561 Å, b = 11.669 Å, c = 14.808 Å, α = 103.36 °, β = 93.68 °, γ = 92.77 °
Ca: neighbours 8 O at 2.13–3.15 Å
Sc: neighbours 6 O at 1.95–2.27 Å
Fe: neighbours 6 O at 1.87–2.24 Å
Si: neighbours 4 O at 1.55–1.68 Å
O: neighbours 1 to 2 Si at 1.55–1.68 Å, 0 to 2 Fe at 1.87–2.24 Å, 0 to 2 Ca at 2.13–3.15 Å, 0 to 1 Sc at 1.95–2.27 Å
Volume 1098.5 Å³ per formula unit, formation energy -6618 kcal/mol